# Relaxed crystal structure (computed, ±0.03 eV per atom)

### Fe3O4
Space group Fd-3m (No. 227), 56 atoms in the conventional cell, origin choice 2
Cell: a = 8.371 Å
Fe ×8 at 0.3750 0.3750 0.8750; neighbours 4 O at 1.90 Å
Fe ×16 at 0.2500 0.2500 0.5000; neighbours 6 O at 2.04 Å
O ×32 at 0.0060 0.2440 0.5060; neighbours 4 Fe at 1.90–2.04 Å
Volume 73.3 Å³ per formula unit, formation energy -11.66 eV per formula unit


# Relaxed crystal structure (±3 kJ/mol per atom)

Na8CaTi3Si4P2O24
Space group P1 (No. 1), 126 atoms in the conventional cell
Cell: a = 8.936 Å, b = 8.936 Å, c = 21.546 Å, α = 90.06 °, β = 90.01 °, γ = 119.83 °
Na: neighbours 6 to 9 O at 2.25–3.04 Å
Ca: neighbours 6 O at 2.19–2.38 Å
Ti: neighbours 6 O at 1.78–2.22 Å
Si: neighbours 4 O at 1.58–1.69 Å
P: neighbours 4 O at 1.50–1.57 Å
O: neighbours 0 to 1 P at 1.50–1.57 Å, 0 to 1 Ca at 2.19–2.38 Å, 1 to 4 Na at 2.25–3.04 Å, 0 to 1 Ti at 1.78–2.22 Å, 0 to 1 Si at 1.58–1.69 Å
Volume 497.5 Å³ per formula unit, formation energy -11614 kJ/mol